# Mixtures of solids and their lowest-energy products at 0 K (computed, from a machine-learned potential)

TcBr4 + IrBr3: no products of lower energy found
4 EuCl3 + 3 Zr = 4 EuCl2 + 2 ZrCl + ZrCl2   -726 ± 40 kJ/mol
3 HfCl4 + 4 Nd = 3 Hf + 4 NdCl3   -1141 ± 40 kJ/mol
3 PbBr2 + 2 Pr = 3 Pb + 2 PrBr3   -901 ± 20 kJ/mol
HgBr2 + CaBr2: no products of lower energy found
3 PtS + 2 Rh = 3 Pt + Rh2S3   -44 ± 30 kJ/mol
4 Cs2O + 5 MnO2 = 2 Cs2MnO4 + Cs4Mn3O6   -683 ± 40 kJ/mol
SnBr4 + ScBr3: no products of lower energy found
BaCl2 + Nd: no products of lower energy found
SiSe2 + GeSe2: no products of lower energy found

CsCl + Ti: no products of lower energy found

MoTe2 + GeTe: no products of lower energy found

AlF3 + NdF3: no products of lower energy found

TmBr3 + 3 Cs -> Tm + 3 CsBr   -101 ± 3 kcal/mol
TaI5 + InI3: no products of lower energy found

PbI2 + PI3: no products of lower energy found
NiO + Dy2O3: no products of lower energy found
TiO2 + Sm2O3 = Sm2TiO5   -79 ± 13 kJ/mol
LuBr3 + TaBr5: no products of lower energy found